## Relaxed crystal structures (computed, from a machine-learned potential, ±0.7 kcal/mol per atom)

LiCuF4
Space group P1 (No. 1), 12 atoms in the conventional cell
Cell: a = 3.718 Å, b = 5.132 Å, c = 7.470 Å, α = 89.25 °, β = 75.67 °, γ = 88.67 °
Li ×1 at 0.0781 0.4946 0.5770; neighbours 4 F at 1.89–2.29 Å
Li ×1 at 0.6534 0.9912 0.4274; neighbours 4 F at 1.91–2.20 Å
Cu ×1 at 0.4408 0.5307 0.1775; neighbours 6 F at 1.83–1.88 Å
Cu ×1 at 0.6170 0.0348 0.8225; neighbours 6 F at 1.84–1.88 Å
F ×1 at 0.3634 0.2437 0.3297; neighbours 1 Cu at 1.83 Å, 2 Li at 1.92–2.29 Å
F ×1 at 0.5081 0.8465 0.0429; neighbours 2 Cu at 1.86–1.88 Å
F ×1 at 0.1180 0.0424 0.8188; neighbours 2 Cu at 1.86 Å
F ×1 at 0.3250 0.7279 0.3919; neighbours 1 Cu at 1.86 Å, 2 Li at 1.89–1.91 Å
F ×1 at 0.5512 0.3480 0.9562; neighbours 2 Cu at 1.86–1.88 Å
F ×1 at 0.9385 0.5381 0.1802; neighbours 2 Cu at 1.86 Å
F ×1 at 0.7124 0.2361 0.6078; neighbours 1 Cu at 1.86 Å, 2 Li at 1.89–1.91 Å
F ×1 at 0.6943 0.7523 0.6682; neighbours 1 Cu at 1.84 Å, 2 Li at 1.92–2.20 Å
Volume 69.0 Å³ per formula unit, formation energy -270 kcal/mol

---

LiCuF4
Space group P-1 (No. 2), 36 atoms in the conventional cell
Cell: a = 5.574 Å, b = 8.279 Å, c = 9.555 Å, α = 101.61 °, β = 103.89 °, γ = 92.55 °
Li ×2 at 0.4120 0.0704 0.8547; neighbours 5 F at 1.83–2.24 Å
Li ×2 at 0.6273 0.3948 0.7439; neighbours 4 F at 1.83–2.03 Å
Li ×2 at 0.7535 0.9079 0.6350; neighbours 5 F at 1.82–2.16 Å
Cu ×2 at 0.0705 0.8368 0.0139; neighbours 6 F at 1.80–1.94 Å
Cu ×2 at 0.1874 0.6146 0.7501; neighbours 5 F at 1.72–2.24 Å
Cu ×2 at 0.2619 0.7688 0.5129; neighbours 6 F at 1.80–2.02 Å
F ×2 at 0.8175 0.7951 0.0929; neighbours 1 Cu at 1.80 Å, 1 Li at 1.83 Å
F ×2 at 0.6896 0.2349 0.8519; neighbours 1 Cu at 1.83 Å, 2 Li at 1.83–2.02 Å
F ×2 at 0.3238 0.8708 0.9210; neighbours 1 Cu at 1.88 Å, 2 Li at 1.97–2.24 Å
F ×2 at 0.3772 0.4971 0.8493; neighbours 1 Cu at 1.72 Å, 1 Li at 2.03 Å
F ×2 at 0.3953 0.6057 0.6370; neighbours 2 Cu at 1.76–2.02 Å
F ×2 at 0.9867 0.6304 0.8731; neighbours 2 Cu at 1.80–1.91 Å
F ×2 at 0.8614 0.9431 0.8727; neighbours 2 Cu at 1.89–1.94 Å, 1 Li at 2.16 Å
F ×2 at 0.4340 0.9347 0.6689; neighbours 1 Cu at 1.84 Å, 2 Li at 1.90–1.93 Å
F ×2 at 0.0160 0.7408 0.6335; neighbours 2 Cu at 1.81–2.02 Å, 1 Li at 2.06 Å
F ×2 at 0.8880 0.0911 0.5933; neighbours 1 Cu at 1.80 Å, 1 Li at 1.82 Å
F ×2 at 0.4585 0.2419 0.5549; neighbours 1 Cu at 1.82 Å, 2 Li at 1.98–2.04 Å
F ×2 at 0.8813 0.4127 0.6355; neighbours 2 Cu at 1.84–2.24 Å, 1 Li at 1.96 Å
Volume 69.6 Å³ per formula unit, formation energy -269 kcal/mol

---

## Relaxed crystal structures (±0.03 eV per atom)

### Li2CuF4
Space group P-1 (No. 2), 42 atoms in the conventional cell
Cell: a = 7.721 Å, b = 7.961 Å, c = 8.007 Å, α = 102.06 °, β = 101.20 °, γ = 98.45 °
Li ×2 at 0.2070 0.1156 0.9015
Li ×2 at 0.1198 0.7621 0.8590
Li ×2 at 0.3693 0.5444 0.7937
Li ×2 at 0.8581 0.1297 0.7725
Li ×2 at 0.4823 0.1828 0.6333
Li ×2 at 0.8285 0.3549 0.5365
Cu ×2 at 0.8184 0.5274 0.8724
Cu ×2 at 0.1521 0.1897 0.4550
Cu ×2 at 0.5104 0.8883 0.8137
F ×2 at 0.0058 0.9432 0.7556
F ×2 at 0.2204 0.5635 0.9392
F ×2 at 0.2763 0.9566 0.0429
F ×2 at 0.3950 0.0752 0.7845
F ×2 at 0.6003 0.6917 0.8736
F ×2 at 0.0426 0.2599 0.9761
F ×2 at 0.3362 0.3473 0.6293
F ×2 at 0.7104 0.3072 0.7127
F ×2 at 0.2934 0.7237 0.6937
F ×2 at 0.3458 0.0711 0.3974
F ×2 at 0.9760 0.2095 0.5860
F ×2 at 0.0973 0.4114 0.3217
Volume 77.2 Å³ per formula unit, formation energy -18.06 eV per formula unit

### LiCu2F7
Space group Cc (No. 9), 40 atoms in the conventional cell
Cell: a = 11.785 Å, b = 4.902 Å, c = 6.972 Å, β = 93.32 °
Li ×4 at 0.0477 0.9977 0.3680
Cu ×4 at 0.3511 0.9915 0.2692
Cu ×4 at 0.1422 0.4893 0.1994
F ×4 at 0.1386 0.3523 0.4520
F ×4 at 0.3496 0.8587 0.0172
F ×4 at 0.4975 0.1546 0.2402
F ×4 at 0.2811 0.6780 0.6752
F ×4 at 0.0718 0.1784 0.1135
F ×4 at 0.2063 0.1754 0.7948
F ×4 at 0.4150 0.6874 0.3705
Volume 100.5 Å³ per formula unit, formation energy -17.41 eV per formula unit

### Li2CuMnF6
Space group P1 (No. 1), 10 atoms in the conventional cell
Cell: a = 5.045 Å, b = 5.105 Å, c = 5.379 Å, α = 63.87 °, β = 89.94 °, γ = 62.14 °
Li ×1 at 0.7289 0.5612 0.1379
Li ×1 at 0.2128 0.5527 0.6306
Mn ×1 at 0.0017 0.0001 0.9956
Cu ×1 at 0.5022 0.9928 0.5034
F ×1 at 0.5866 0.1237 0.7694
F ×1 at 0.0804 0.5212 0.3054
F ×1 at 0.4201 0.8164 0.2833
F ×1 at 0.2894 0.8095 0.7637
F ×1 at 0.7537 0.1376 0.2847
F ×1 at 0.9241 0.4847 0.8260
Volume 106.2 Å³ per formula unit, formation energy -27.20 eV per formula unit

### Li2CuMoF6
Space group Fm-3m (No. 225), 40 atoms in the conventional cell
Cell: a = 8.303 Å
Li ×8 at 0.2500 0.7500 0.2500
Cu ×4 at 0.5000 0.0000 0.0000
Mo ×4 at 0.0000 0.0000 0.0000
F ×24 at 0.2435 0.0000 0.0000
Volume 143.1 Å³ per formula unit, formation energy -21.24 eV per formula unit
Same arrangement of atoms: Na2CuDyCl6, RbK2BiI6

### Li2CuNiF6
Space group P1 (No. 1), 10 atoms in the conventional cell
Cell: a = 4.932 Å, b = 5.038 Å, c = 5.295 Å, α = 63.75 °, β = 89.90 °, γ = 61.85 °
Li ×1 at 0.7181 0.5729 0.1230
Li ×1 at 0.2168 0.5556 0.6331
Cu ×1 at 0.5000 0.9962 0.5058
Ni ×1 at 0.0043 0.9936 0.0121
F ×1 at 0.9230 0.4678 0.8156
F ×1 at 0.2820 0.8183 0.7774
F ×1 at 0.0826 0.5259 0.2894
F ×1 at 0.4077 0.8196 0.2856
F ×1 at 0.6039 0.1181 0.7763
F ×1 at 0.7614 0.1321 0.2815
Volume 100.4 Å³ per formula unit, formation energy -25.09 eV per formula unit

### LiCu6OF11
Space group P1 (No. 1), 19 atoms in the conventional cell
Cell: a = 4.665 Å, b = 5.290 Å, c = 8.460 Å, α = 91.70 °, β = 90.91 °, γ = 90.86 °
Li ×1 at 0.5216 0.2030 0.1502
Cu ×1 at 0.0056 0.0361 0.9936
Cu ×1 at 0.4100 0.5952 0.9398
Cu ×1 at 0.0079 0.6476 0.6757
Cu ×1 at 0.5017 0.1664 0.6795
Cu ×1 at 0.5149 0.7980 0.3550
Cu ×1 at 0.9991 0.3123 0.3519
O ×1 at 0.2967 0.4420 0.7540
F ×1 at 0.8057 0.7313 0.9219
F ×1 at 0.2203 0.9398 0.7670
F ×1 at 0.6786 0.2160 0.9490
F ×1 at 0.7080 0.8702 0.5951
F ×1 at 0.7973 0.3629 0.5817
F ×1 at 0.1916 0.6149 0.4213
F ×1 at 0.3216 0.1125 0.4039
F ×1 at 0.6830 0.4995 0.2664
F ×1 at 0.3211 0.8596 0.0953
F ×1 at 0.8031 0.0165 0.2627
F ×1 at 0.1844 0.3389 0.0862
Volume 208.6 Å³ per formula unit, formation energy -34.55 eV per formula unit

### LiCu6OF11
Space group P1 (No. 1), 19 atoms in the conventional cell
Cell: a = 4.907 Å, b = 5.417 Å, c = 7.989 Å, α = 84.19 °, β = 88.45 °, γ = 88.27 °
Li ×1 at 0.9916 0.0146 0.5069
Cu ×1 at 0.0041 0.9935 0.9946
Cu ×1 at 0.5204 0.4915 0.9795
Cu ×1 at 0.9792 0.3910 0.6925
Cu ×1 at 0.4988 0.8521 0.6826
Cu ×1 at 0.5076 0.1618 0.3203
Cu ×1 at 0.0125 0.6402 0.3198
O ×1 at 0.6674 0.5555 0.7635
F ×1 at 0.1723 0.2915 0.9172
F ×1 at 0.8329 0.0581 0.7284
F ×1 at 0.3048 0.8090 0.9098
F ×1 at 0.2958 0.1523 0.5892
F ×1 at 0.1352 0.6598 0.5457
F ×1 at 0.8299 0.3359 0.3945
F ×1 at 0.6651 0.8761 0.4374
F ×1 at 0.3631 0.4593 0.2108
F ×1 at 0.6948 0.1707 0.0706
F ×1 at 0.1809 0.9684 0.2771
F ×1 at 0.8576 0.6938 0.1050
Volume 211.1 Å³ per formula unit, formation energy -34.59 eV per formula unit

### LiCu6OF11
Space group P1 (No. 1), 19 atoms in the conventional cell
Cell: a = 4.701 Å, b = 5.440 Å, c = 8.055 Å, α = 92.50 °, β = 94.49 °, γ = 90.35 °
Li ×1 at 0.0006 0.3234 0.8346
Cu ×1 at 0.9919 0.9632 0.0259
Cu ×1 at 0.4914 0.4971 0.9937
Cu ×1 at 0.0324 0.7000 0.6651
Cu ×1 at 0.4793 0.2158 0.6649
Cu ×1 at 0.5018 0.8397 0.3469
Cu ×1 at 0.9916 0.3428 0.3283
O ×1 at 0.3188 0.4933 0.7731
F ×1 at 0.8373 0.6592 0.9281
F ×1 at 0.1833 0.0080 0.7526
F ×1 at 0.7073 0.1456 0.9115
F ×1 at 0.6855 0.8913 0.5730
F ×1 at 0.8179 0.3956 0.6028
F ×1 at 0.1873 0.6456 0.4144
F ×1 at 0.2954 0.1685 0.4229
F ×1 at 0.6837 0.5084 0.2216
F ×1 at 0.3133 0.8111 0.1231
F ×1 at 0.8011 0.0312 0.2623
F ×1 at 0.1803 0.2852 0.0694
Volume 205.1 Å³ per formula unit, formation energy -34.59 eV per formula unit